Crystal structures of NaBaNdMnO6 (calculated, machine-learned potential, ±6 kJ/mol)

A) F-43m, 133.7 Å³ per formula unit, relative energy 0.0 kJ/mol; a = 8.116 Å
   Ba: 12 O at 2.87 Å
   Na: 12 O at 2.87 Å
   Nd: 6 O at 2.18 Å
   Mn: 6 O at 1.88 Å
   O: 1 Mn at 1.88 Å, 1 Nd at 2.18 Å, 2 Na at 2.87 Å, 2 Ba at 2.87 Å
B) P4_2nm, 133.4 Å³ per formula unit, relative energy 3.0 kJ/mol; a = 8.104 Å, c = 8.125 Å
   Ba: 12 O at 2.75–2.97 Å
   Na: 8 to 10 O at 2.60–2.99 Å
   Nd: 6 O at 2.17–2.19 Å
   Mn: 6 O at 1.87–1.90 Å
   O: 1 Mn at 1.87–1.90 Å, 1 Nd at 2.17–2.19 Å, 1 to 2 Na at 2.60–2.99 Å, 2 Ba at 2.75–2.97 Å


Crystal structures of BaMgCo2NdO5 (±7 meV/atom)

a) Pmm2, 149.0 Å³ per formula unit, relative energy 143 meV/atom; a = 3.463 Å, b = 4.151 Å, c = 10.366 Å
   Ba: 10 O at 2.71–3.57 Å
   Nd: 6 O at 2.26–2.43 Å
   Mg: 4 O at 2.15–2.20 Å
   Co: 3 to 5 O at 1.90–2.09 Å
   O: 0 to 2 Mg at 2.15–2.20 Å, 0 to 2 Nd at 2.26–2.43 Å, 0 to 2 Co at 1.90–2.09 Å, 0 to 4 Ba at 2.71–3.57 Å
b) Amm2, 146.6 Å³ per formula unit, relative energy 0 meV/atom; a = 3.905 Å, b = 4.044 Å, c = 18.569 Å
   Ba: 8 O at 2.77–2.96 Å
   Nd: 8 O at 2.32–2.64 Å
   Mg: 4 O at 2.02–2.05 Å
   Co: 2 to 5 O at 1.75–2.13 Å
   O: 0 to 2 Co at 1.75–2.13 Å, 0 to 2 Nd at 2.32–2.64 Å, 0 to 4 Ba at 2.77–2.96 Å, 0 to 2 Mg at 2.02–2.05 Å
c) Pmm2, 144.8 Å³ per formula unit, relative energy 234 meV/atom; a = 3.739 Å, b = 4.110 Å, c = 9.419 Å
   Ba: 8 O at 2.57–3.26 Å
   Nd: 8 O at 2.30–2.68 Å
   Mg: 3 O at 1.92–2.08 Å
   Co: 4 O at 1.88–2.07 Å
   O: 0 to 2 Co at 1.88–2.07 Å, 0 to 2 Mg at 1.92–2.08 Å, 0 to 2 Nd at 2.30–2.68 Å, 0 to 4 Ba at 2.57–3.26 Å


Crystal structures of BaMgCo2NdO6 (±1.7 kcal/mol)

a) Pmm2, 161.1 Å³ per formula unit, relative energy 23.8 kcal/mol
   Ba: 10 O at 2.68–3.03 Å
   Nd: 8 O at 2.37–2.71 Å
   Mg: 4 O at 1.93–2.03 Å
   Co: 5 to 6 O at 1.87–2.11 Å
   O: 1 to 2 Co at 1.87–2.11 Å, 0 to 4 Nd at 2.37–2.71 Å, 0 to 4 Ba at 2.68–3.03 Å, 0 to 2 Mg at 1.93–2.03 Å

b) P1, 150.6 Å³ per formula unit, relative energy 0.0 kcal/mol
   Ba: 9 O at 2.56–3.57 Å
   Nd: 7 O at 2.24–2.57 Å
   Mg: 6 O at 1.99–2.24 Å
   Co: 4 O at 1.77–2.02 Å
   O: 0 to 2 Co at 1.77–2.02 Å, 0 to 2 Mg at 1.99–2.24 Å, 0 to 2 Nd at 2.24–2.57 Å, 0 to 2 Ba at 2.56–3.57 Å

c) Pm, 155.0 Å³ per formula unit, relative energy 15.9 kcal/mol
   Ba: 7 O at 2.51–2.85 Å
   Nd: 6 O at 2.34–2.44 Å
   Mg: 6 O at 2.07–2.24 Å
   Co: 4 to 5 O at 1.80–2.19 Å
   O: 1 to 2 Co at 1.80–2.19 Å, 0 to 2 Nd at 2.34–2.44 Å, 0 to 2 Mg at 2.07–2.24 Å, 0 to 2 Ba at 2.51–2.85 Å


Relaxed crystal structures (±0.7 kcal/mol per atom)

Ba6Nd2Ti4O17
Space group P6_3/mmc (No. 194), 58 atoms in the conventional cell
Cell: a = 5.955 Å, c = 30.053 Å
Ba ×2 at 0.0000 0.0000 0.2500; neighbours 12 O at 2.98 Å
Ba ×4 at 0.6667 0.3333 0.8139; neighbours 9 O at 2.70–3.01 Å
Ba ×4 at 0.3333 0.6667 0.9103; neighbours 10 O at 2.49–3.01 Å
Ba ×2 at 0.0000 0.0000 0.0000; neighbours 12 O at 2.84–3.44 Å
Nd ×4 at 0.0000 0.0000 0.8738; neighbours 6 O at 2.27–2.33 Å
Ti ×4 at 0.3333 0.6667 0.7955; neighbours 6 O at 1.90–2.05 Å, 1 Ti at 2.73 Å
Ti ×4 at 0.6667 0.3333 0.9482; neighbours 4 O at 1.76–1.83 Å
O ×6 at 0.9641 0.4821 0.2500; neighbours 2 Ti at 2.05 Å, 4 Ba at 2.70–2.98 Å
O ×12 at 0.1774 0.8226 0.8290; neighbours 1 Ti at 1.90 Å, 1 Nd at 2.27 Å, 4 Ba at 2.93–3.01 Å
O ×12 at 0.8308 0.1692 0.9254; neighbours 1 Ti at 1.83 Å, 1 Nd at 2.33 Å, 3 Ba at 2.84–3.01 Å
O ×4 at 0.6667 0.3333 0.4932; neighbours 1 Ti at 1.76 Å, 4 Ba at 2.49–3.44 Å
Volume 461.4 Å³ per formula unit, formation energy −2284 kcal/mol

BaNd2Ti3O10
Space group P-1 (No. 2), 64 atoms in the conventional cell
Cell: a = 7.596 Å, b = 7.693 Å, c = 14.230 Å, α = 97.75 °, β = 90.18 °, γ = 90.02 °
Ba ×2 at 0.2454 0.1288 0.5128; neighbours 8 O at 2.62–3.59 Å
Ba ×2 at 0.2564 0.6315 0.5267; neighbours 9 O at 2.62–3.55 Å
Nd ×2 at 0.7400 0.2147 0.8522; neighbours 12 O at 2.31–3.31 Å
Nd ×2 at 0.7307 0.2900 0.1538; neighbours 12 O at 2.38–3.27 Å
Nd ×2 at 0.7612 0.7094 0.8386; neighbours 10 O at 2.36–3.21 Å
Nd ×2 at 0.7693 0.7855 0.1450; neighbours 12 O at 2.34–3.27 Å
Ti ×2 at 0.4975 0.9299 0.7078; neighbours 6 O at 1.74–2.31 Å
Ti ×2 at 0.9949 0.0694 0.2921; neighbours 6 O at 1.75–2.28 Å
Ti ×2 at 0.4976 0.4240 0.7065; neighbours 6 O at 1.75–2.33 Å
Ti ×2 at 0.9972 0.5773 0.2942; neighbours 6 O at 1.75–2.31 Å
Ti ×1 at 0.5000 0.5000 0.0000; neighbours 6 O at 1.91–1.98 Å
Ti ×1 at 0.0000 0.5000 0.0000; neighbours 6 O at 1.90–1.99 Å
Ti ×1 at 0.5000 0.0000 0.0000; neighbours 6 O at 1.91–1.98 Å
Ti ×1 at 0.0000 0.0000 0.0000; neighbours 6 O at 1.90–1.98 Å
O ×2 at 0.7501 0.0545 0.0237; neighbours 2 Ti at 1.96 Å, 3 Nd at 2.41–2.88 Å
O ×2 at 0.2492 0.0820 0.2882; neighbours 2 Ti at 1.93 Å, 2 Nd at 2.57–2.82 Å, 1 Ba at 3.17 Å
O ×2 at 0.7492 0.0526 0.2446; neighbours 2 Ti at 1.98 Å, 2 Nd at 2.34–2.38 Å
O ×2 at 0.5011 0.1878 0.7499; neighbours 2 Ti at 1.99 Å, 2 Nd at 2.31–2.54 Å
O ×2 at 0.0025 0.8178 0.2705; neighbours 2 Ti at 1.92 Å, 2 Nd at 2.50–2.62 Å, 1 Ba at 3.59 Å
O ×2 at 0.4576 0.9137 0.5864; neighbours 1 Ti at 1.74 Å, 3 Ba at 2.63–2.69 Å
O ×2 at 0.9526 0.1061 0.4141; neighbours 1 Ti at 1.75 Å, 3 Ba at 2.62–2.67 Å
O ×2 at 0.5452 0.9294 0.8682; neighbours 2 Ti at 1.91–2.31 Å, 4 Nd at 2.36–3.27 Å
O ×2 at 0.2505 0.5629 0.2836; neighbours 2 Ti at 1.92 Å, 2 Nd at 2.54–2.75 Å, 1 Ba at 3.43 Å
O ×2 at 0.0405 0.0062 0.1326; neighbours 2 Ti at 1.90–2.28 Å, 4 Nd at 2.41–3.20 Å
O ×2 at 0.4669 0.2425 0.9703; neighbours 2 Ti at 1.98 Å, 4 Nd at 2.42–3.27 Å
O ×2 at 0.9391 0.7473 0.9886; neighbours 2 Ti at 1.98 Å, 4 Nd at 2.51–3.31 Å
O ×2 at 0.7500 0.4558 0.0214; neighbours 2 Ti at 1.96 Å, 3 Nd at 2.42–2.89 Å
O ×2 at 0.9637 0.4402 0.8675; neighbours 2 Ti at 1.90–2.31 Å, 4 Nd at 2.42–3.16 Å
O ×2 at 0.4593 0.4942 0.1317; neighbours 2 Ti at 1.91–2.33 Å, 4 Nd at 2.37–3.24 Å
O ×2 at 0.0364 0.3988 0.5835; neighbours 1 Ti at 1.75 Å, 3 Ba at 2.65–2.71 Å
O ×2 at 0.5378 0.6202 0.4161; neighbours 1 Ti at 1.75 Å, 3 Ba at 2.63–2.70 Å
O ×2 at 0.0161 0.6851 0.7422; neighbours 2 Ti at 2.01 Å, 2 Nd at 2.37–2.41 Å, 1 Ba at 3.55 Å
O ×2 at 0.5191 0.3202 0.2788; neighbours 2 Ti at 1.96 Å, 2 Nd at 2.39–2.69 Å, 1 Ba at 3.22 Å
O ×2 at 0.2504 0.4286 0.7519; neighbours 2 Ti at 1.99 Å, 2 Nd at 2.35–2.39 Å
Volume 206.0 Å³ per formula unit, formation energy −1316 kcal/mol

Ba2NdVO6
Space group Fm-3m (No. 225), 40 atoms in the conventional cell
Cell: a = 8.345 Å
Ba ×8 at 0.2500 0.7500 0.2500; neighbours 12 O at 2.96 Å
Nd ×4 at 0.0000 0.5000 0.5000; neighbours 6 O at 2.29 Å
V ×4 at 0.5000 0.0000 0.0000; neighbours 6 O at 1.89 Å
O ×24 at 0.5000 0.0000 0.2262; neighbours 1 V at 1.89 Å, 1 Nd at 2.29 Å, 4 Ba at 2.96 Å
Volume 145.3 Å³ per formula unit, formation energy −719 kcal/mol